## Crystal structures (calculated, ±0.05 eV/atom)

### Cs2MoS4
Space group Pnma (No. 62), 28 atoms in the conventional cell
Cell: a = 9.944 Å, b = 7.146 Å, c = 12.645 Å
Cs ×4 at 0.8413 0.7500 0.1032; neighbours 11 S at 3.61–4.39 Å
Cs ×4 at 0.4627 0.2500 0.1664; neighbours 9 S at 3.42–3.65 Å
Mo ×4 at 0.2505 0.7500 0.0790; neighbours 4 S at 2.18–2.19 Å
S ×8 at 0.6605 0.9981 0.3500; neighbours 1 Mo at 2.18 Å, 5 Cs at 3.51–4.01 Å
S ×4 at 0.9681 0.7500 0.3920; neighbours 1 Mo at 2.19 Å, 5 Cs at 3.54–3.86 Å
S ×4 at 0.2077 0.7500 0.9095; neighbours 1 Mo at 2.19 Å, 5 Cs at 3.42–4.39 Å
Volume 224.6 Å³ per formula unit, formation energy -1.095 eV/atom

### K3SbF6
Space group Fm-3m (No. 225), 40 atoms in the conventional cell
Cell: a = 9.260 Å
K ×8 at 0.7500 0.2500 0.2500; neighbours 12 F at 3.28 Å
K ×4 at 0.5000 0.5000 0.5000; neighbours 6 F at 2.47 Å
Sb ×4 at 0.0000 0.5000 0.5000; neighbours 6 F at 2.16 Å
F ×24 at 0.2336 0.0000 0.0000; neighbours 1 Sb at 2.16 Å, 5 K at 2.47–3.28 Å
Volume 198.5 Å³ per formula unit, formation energy -2.657 eV/atom

### SbTeN9F6
Space group P2_1/c (No. 14), 68 atoms in the conventional cell
Cell: a = 9.022 Å, b = 8.365 Å, c = 13.374 Å, β = 100.83 °
Sb ×4 at 0.8250 0.7475 0.4237; neighbours 6 F at 1.86–1.91 Å
Te ×4 at 0.1109 0.7249 0.7075; neighbours 3 N at 2.00–2.01 Å
N ×4 at 0.1610 0.5538 0.8140; neighbours 1 N at 1.25 Å, 1 Te at 2.01 Å
N ×4 at 0.2977 0.5205 0.8386; neighbours 2 N at 1.13–1.25 Å
N ×4 at 0.4176 0.4803 0.8659; neighbours 1 N at 1.13 Å
N ×4 at 0.1501 0.9127 0.8030; neighbours 1 N at 1.25 Å, 1 Te at 2.01 Å
N ×4 at 0.2793 0.9711 0.8132; neighbours 2 N at 1.12–1.25 Å
N ×4 at 0.3914 0.0343 0.8270; neighbours 1 N at 1.12 Å
N ×4 at 0.3212 0.7329 0.6809; neighbours 1 N at 1.24 Å, 1 Te at 2.00 Å
N ×4 at 0.3360 0.7244 0.5905; neighbours 2 N at 1.13–1.24 Å
N ×4 at 0.3643 0.7175 0.5122; neighbours 1 N at 1.13 Å
F ×4 at 0.6283 0.7084 0.3570; neighbours 1 Sb at 1.86 Å
F ×4 at 0.0264 0.7796 0.4882; neighbours 1 Sb at 1.88 Å
F ×4 at 0.8855 0.7654 0.2950; neighbours 1 Sb at 1.91 Å
F ×4 at 0.8649 0.5257 0.4197; neighbours 1 Sb at 1.89 Å
F ×4 at 0.7916 0.9684 0.4196; neighbours 1 Sb at 1.87 Å
F ×4 at 0.7729 0.7283 0.5522; neighbours 1 Sb at 1.87 Å
Volume 247.8 Å³ per formula unit, formation energy -0.471 eV/atom

### MnRu
Space group P-6m2 (No. 187), 2 atoms in the conventional cell
Cell: a = 2.661 Å, c = 4.148 Å
Mn ×1 at 0.6667 0.3333 0.5000; neighbours 6 Ru at 2.58 Å, 6 Mn at 2.66 Å
Ru ×1 at 0.3333 0.6667 0.0000; neighbours 6 Mn at 2.58 Å, 6 Ru at 2.66 Å
Volume 25.4 Å³ per formula unit, formation energy 0.038 eV/atom

### Ho3Se4O12F
Space group P6_3mc (No. 186), 40 atoms in the conventional cell
Cell: a = 10.284 Å, c = 6.752 Å
Ho ×6 at 0.5377 0.4623 0.7036; neighbours 8 O at 2.32–2.52 Å, 1 F at 2.32 Å
Se ×6 at 0.1547 0.8453 0.4344; neighbours 3 O at 1.68 Å
Se ×2 at 0.6667 0.3333 0.2670; neighbours 3 O at 1.70 Å
O ×12 at 0.4161 0.0814 0.0060; neighbours 1 Se at 1.68 Å, 2 Ho at 2.32–2.41 Å
O ×6 at 0.8371 0.4185 0.3803; neighbours 1 Se at 1.70 Å, 2 Ho at 2.32–2.43 Å
O ×6 at 0.8177 0.1823 0.6950; neighbours 1 Se at 1.69 Å, 2 Ho at 2.52 Å
F ×2 at 0.3333 0.6667 0.2521; neighbours 3 Ho at 2.32 Å
Volume 309.2 Å³ per formula unit, formation energy -2.290 eV/atom

### Mg7Co
Space group P-6m2 (No. 187), 8 atoms in the conventional cell
Cell: a = 6.176 Å, c = 4.890 Å
Mg ×3 at 0.6669 0.8334 0.0000; neighbours 10 Mg at 3.03–3.09 Å, 2 Co at 3.09 Å
Mg ×3 at 0.8247 0.6495 0.5000; neighbours 10 Mg at 2.93–3.25 Å, 2 Co at 2.97 Å
Mg ×1 at 0.3333 0.6667 0.5000; neighbours 12 Mg at 3.03–3.09 Å
Co ×1 at 0.6667 0.3333 0.0000; neighbours 12 Mg at 2.97–3.09 Å
Volume 161.6 Å³ per formula unit, formation energy 0.116 eV/atom


## Crystal structures (±0.05 eV per atom)

### LiCoSiO4
Space group Cc (No. 9), 28 atoms in the conventional cell
Cell: a = 8.343 Å, b = 5.037 Å, c = 8.184 Å, β = 105.46 °
Li ×4 at 0.3471 0.6803 0.3901; neighbours 4 O at 1.99–2.03 Å
Co ×4 at 0.6051 0.6673 0.1470; neighbours 4 O at 1.85 Å
Si ×4 at 0.4787 0.1806 0.2701; neighbours 4 O at 1.62 Å
O ×4 at 0.6380 0.3200 0.2268; neighbours 1 Si at 1.62 Å, 1 Co at 1.86 Å, 1 Li at 2.02 Å
O ×4 at 0.3126 0.2441 0.1173; neighbours 1 Si at 1.63 Å, 1 Co at 1.85 Å, 1 Li at 1.99 Å
O ×4 at 0.5151 0.8641 0.2934; neighbours 1 Si at 1.62 Å, 1 Co at 1.86 Å, 1 Li at 2.01 Å
O ×4 at 0.4476 0.3134 0.4403; neighbours 1 Si at 1.63 Å, 1 Co at 1.85 Å, 1 Li at 2.03 Å
Volume 82.9 Å³ per formula unit, formation energy -15.54 eV per formula unit

### C12TeBr2F10
Space group P2_1/c (No. 14), 100 atoms in the conventional cell
Cell: a = 6.864 Å, b = 15.169 Å, c = 14.154 Å, β = 90.04 °
Te ×4 at 0.7117 0.0599 0.0782; neighbours 2 C at 2.10 Å, 2 Br at 2.64–2.66 Å
C ×4 at 0.5849 0.4385 0.1878; neighbours 1 F at 1.33 Å, 2 C at 1.38 Å
C ×4 at 0.3883 0.0034 0.3797; neighbours 1 F at 1.32 Å, 2 C at 1.38 Å
C ×4 at 0.4871 0.4592 0.2702; neighbours 1 F at 1.33 Å, 2 C at 1.38 Å
C ×4 at 0.9135 0.7729 0.3160; neighbours 1 F at 1.32 Å, 2 C at 1.38 Å
C ×4 at 0.9122 0.8315 0.3912; neighbours 1 F at 1.32 Å, 2 C at 1.39 Å
C ×4 at 0.5535 0.1079 0.2808; neighbours 1 F at 1.32 Å, 2 C at 1.39 Å
C ×4 at 0.4567 0.0883 0.3641; neighbours 1 F at 1.33 Å, 2 C at 1.39 Å
C ×4 at 0.8815 0.2345 0.0209; neighbours 1 F at 1.33 Å, 2 C at 1.38 Å
C ×4 at 0.9797 0.1958 0.1776; neighbours 1 F at 1.33 Å, 2 C at 1.38 Å
C ×4 at 0.8741 0.1760 0.0966; neighbours 2 C at 1.39 Å, 1 Te at 2.10 Å
C ×4 at 0.5870 0.0428 0.2135; neighbours 2 C at 1.39 Å, 1 Te at 2.11 Å
C ×4 at 0.9866 0.3122 0.0266; neighbours 1 F at 1.33 Å, 2 C at 1.38 Å
Br ×4 at 0.3987 0.1570 0.0468; neighbours 1 Te at 2.64 Å
Br ×4 at 0.9830 0.4649 0.3664; neighbours 1 Te at 2.66 Å
F ×4 at 0.6097 0.1904 0.2668; neighbours 1 C at 1.32 Å
F ×4 at 0.9828 0.1416 0.2510; neighbours 1 C at 1.33 Å
F ×4 at 0.8085 0.7894 0.2396; neighbours 1 C at 1.32 Å
F ×4 at 0.9905 0.1324 0.4542; neighbours 1 C at 1.33 Å
F ×4 at 0.4294 0.1498 0.4292; neighbours 1 C at 1.33 Å
F ×4 at 0.7023 0.4840 0.0405; neighbours 1 C at 1.32 Å
F ×4 at 0.8113 0.9055 0.3851; neighbours 1 C at 1.32 Å
F ×4 at 0.4686 0.3972 0.3359; neighbours 1 C at 1.33 Å
F ×4 at 0.6503 0.3575 0.1729; neighbours 1 C at 1.33 Å
F ×4 at 0.7865 0.2826 0.4413; neighbours 1 C at 1.33 Å
Volume 368.4 Å³ per formula unit, formation energy -16.88 eV per formula unit

### Dy2Cu4Sn5
Space group I4mm (No. 107), 22 atoms in the conventional cell
Cell: a = 4.344 Å, c = 24.407 Å
Dy ×2 at 0.5000 0.5000 0.4987; neighbours 5 Cu at 3.10–3.26 Å, 8 Sn at 3.17–3.18 Å, 4 Dy at 4.34 Å
Dy ×2 at 0.5000 0.5000 0.1796; neighbours 12 Cu at 3.09–3.29 Å, 5 Sn at 3.39–3.65 Å, 4 Dy at 4.34 Å
Cu ×4 at 0.0000 0.5000 0.0894; neighbours 6 Cu at 2.41–3.07 Å, 2 Sn at 2.61 Å, 4 Dy at 3.09 Å
Cu ×2 at 0.0000 0.0000 0.1325; neighbours 5 Cu at 2.31–2.41 Å, 5 Dy at 3.26 Å
Cu ×2 at 0.0000 0.0000 0.2273; neighbours 1 Cu at 2.31 Å, 4 Sn at 2.60 Å, 4 Dy at 3.29 Å
Sn ×4 at 0.0000 0.5000 0.2862; neighbours 2 Cu at 2.60 Å, 5 Sn at 2.86–3.07 Å, 2 Dy at 3.39 Å
Sn ×4 at 0.0000 0.5000 0.4034; neighbours 5 Sn at 2.86–3.07 Å, 2 Dy at 3.18 Å
Sn ×2 at 0.5000 0.5000 0.0302; neighbours 4 Cu at 2.61 Å, 5 Dy at 3.17–3.65 Å
Volume 230.3 Å³ per formula unit, formation energy -3.30 eV per formula unit
Same arrangement of atoms: Sm2Cu4Sn5, Pr2Cu4Sn5, Nd2Cu4Sn5